## Relaxed crystal structures (computed, ±0.05 eV per atom)

CaH8N2O10
Space group P2_1 (No. 4), 84 atoms in the conventional cell
Cell: a = 6.099 Å, b = 8.865 Å, c = 14.584 Å, β = 96.61 °
Ca ×2 at 0.2935 0.4133 0.6201; neighbours 9 O at 2.43–2.87 Å
Ca ×2 at 0.7821 0.0834 0.1192; neighbours 9 O at 2.37–2.79 Å
H ×2 at 0.3586 0.1069 0.9926; neighbours 1 O at 0.97 Å
H ×2 at 0.8732 0.3907 0.4927; neighbours 1 O at 0.98 Å
H ×2 at 0.6648 0.4541 0.9577; neighbours 1 O at 0.96 Å
H ×2 at 0.0669 0.0603 0.5036; neighbours 1 O at 0.97 Å
H ×2 at 0.3708 0.1563 0.3300; neighbours 1 O at 0.97 Å
H ×2 at 0.8661 0.3427 0.8272; neighbours 1 O at 0.97 Å
H ×2 at 0.2675 0.0279 0.3813; neighbours 1 O at 0.98 Å
H ×2 at 0.7945 0.4853 0.7698; neighbours 1 O at 0.97 Å
H ×2 at 0.5607 0.1364 0.6018; neighbours 1 O at 0.98 Å
H ×2 at 0.0468 0.3647 0.1032; neighbours 1 O at 0.98 Å
H ×2 at 0.5563 0.1745 0.7050; neighbours 1 O at 0.97 Å
H ×2 at 0.0359 0.3273 0.2060; neighbours 1 O at 0.97 Å
H ×2 at 0.3811 0.2784 0.1485; neighbours 1 O at 0.97 Å
H ×2 at 0.8930 0.2117 0.6442; neighbours 1 O at 0.97 Å
H ×2 at 0.5732 0.3928 0.1612; neighbours 1 O at 0.96 Å
H ×2 at 0.0987 0.1163 0.6773; neighbours 1 O at 0.97 Å
N ×2 at 0.3331 0.2564 0.8364; neighbours 3 O at 1.24–1.27 Å
N ×2 at 0.8407 0.2417 0.3445; neighbours 3 O at 1.23–1.27 Å
N ×2 at 0.3623 0.3721 0.4276; neighbours 3 O at 1.23–1.27 Å
N ×2 at 0.8517 0.1279 0.9261; neighbours 3 O at 1.24–1.27 Å
O ×2 at 0.2703 0.2742 0.9135; neighbours 1 N at 1.24 Å, 1 Ca at 2.79 Å
O ×2 at 0.7827 0.2259 0.4235; neighbours 1 N at 1.25 Å, 1 Ca at 2.87 Å
O ×2 at 0.3588 0.3738 0.7884; neighbours 1 N at 1.27 Å, 2 Ca at 2.47–2.50 Å
O ×2 at 0.8404 0.1253 0.2940; neighbours 1 N at 1.27 Å, 2 Ca at 2.45–2.56 Å
O ×2 at 0.3714 0.1303 0.8051; neighbours 1 N at 1.24 Å
O ×2 at 0.8986 0.3648 0.3163; neighbours 1 N at 1.23 Å
O ×2 at 0.2806 0.2682 0.4706; neighbours 1 N at 1.25 Å, 1 Ca at 2.52 Å
O ×2 at 0.7686 0.2317 0.9688; neighbours 1 N at 1.25 Å, 1 Ca at 2.55 Å
O ×2 at 0.3797 0.3635 0.3445; neighbours 1 N at 1.23 Å
O ×2 at 0.8585 0.1336 0.8418; neighbours 1 N at 1.24 Å
O ×2 at 0.4281 0.4885 0.4734; neighbours 1 N at 1.27 Å, 1 Ca at 2.47 Å
O ×2 at 0.9289 0.0155 0.9725; neighbours 1 N at 1.27 Å, 1 Ca at 2.49 Å
O ×2 at 0.4401 0.0306 0.0299; neighbours 2 H at 0.96 Å, 1 Ca at 2.37 Å
O ×2 at 0.9350 0.4704 0.5342; neighbours 2 H at 0.97 Å, 1 Ca at 2.44 Å
O ×2 at 0.3643 0.0467 0.3338; neighbours 2 H at 0.97 Å, 1 Ca at 2.43 Å
O ×2 at 0.8948 0.4495 0.8220; neighbours 2 H at 0.97 Å, 1 Ca at 2.37 Å
O ×2 at 0.5826 0.2194 0.6464; neighbours 2 H at 0.97 Å, 1 Ca at 2.46 Å
O ×2 at 0.0608 0.2816 0.1476; neighbours 2 H at 0.97 Å, 1 Ca at 2.45 Å
O ×2 at 0.5408 0.2867 0.1540; neighbours 2 H at 0.96 Å, 1 Ca at 2.42 Å
O ×2 at 0.0488 0.1988 0.6369; neighbours 2 H at 0.97 Å, 1 Ca at 2.45 Å
Volume 195.8 Å³ per formula unit, formation energy -23.66 eV per formula unit

---

BaMo2Se2O11
Space group Cmc2_1 (No. 36), 64 atoms in the conventional cell
Cell: a = 15.865 Å, b = 7.838 Å, c = 7.755 Å
Ba ×4 at 0.0000 0.7173 0.6803; neighbours 10 O at 2.75–3.20 Å
Mo ×8 at 0.6074 0.7339 0.6599; neighbours 6 O at 1.71–2.21 Å
Se ×8 at 0.7088 0.0858 0.8099; neighbours 3 O at 1.69–1.71 Å
O ×8 at 0.5897 0.4789 0.1282; neighbours 1 Mo at 1.71 Å, 1 Ba at 2.80 Å
O ×4 at 0.0000 0.3216 0.5779; neighbours 2 Mo at 1.94 Å, 2 Ba at 3.10–3.20 Å
O ×8 at 0.6412 0.7694 0.3945; neighbours 1 Se at 1.69 Å, 1 Mo at 2.14 Å, 1 Ba at 2.79 Å
O ×8 at 0.8573 0.5067 0.6581; neighbours 1 Se at 1.69 Å, 1 Mo at 2.21 Å, 1 Ba at 2.81 Å
O ×8 at 0.5878 0.7570 0.8756; neighbours 1 Mo at 1.71 Å, 1 Ba at 2.75 Å
O ×8 at 0.7653 0.7787 0.1809; neighbours 1 Se at 1.71 Å, 1 Mo at 2.03 Å
Volume 241.1 Å³ per formula unit, formation energy -29.56 eV per formula unit

---

SrZr2SnO6
Space group P4/mmm (No. 123), 10 atoms in the conventional cell
Cell: a = 4.126 Å, c = 8.259 Å
Sr ×1 at 0.5000 0.5000 0.5000; neighbours 12 O at 2.90–2.92 Å
Zr ×2 at 0.0000 0.0000 0.7498; neighbours 6 O at 2.06 Å
Sn ×1 at 0.5000 0.5000 0.0000; neighbours 4 O at 2.92 Å
O ×4 at 0.5000 0.0000 0.7461; neighbours 2 Zr at 2.06 Å, 2 Sr at 2.90 Å
O ×1 at 0.0000 0.0000 0.5000; neighbours 2 Zr at 2.06 Å, 4 Sr at 2.92 Å
O ×1 at 0.0000 0.0000 0.0000; neighbours 2 Zr at 2.07 Å, 4 Sn at 2.92 Å
Volume 140.6 Å³ per formula unit, formation energy -30.81 eV per formula unit